Crystal structures (calculated, ±0.7 kcal/mol per atom)

### Li3FeCPO7
Space group P2_1/c (No. 14), 52 atoms in the conventional cell
Cell: a = 9.631 Å, b = 6.099 Å, c = 9.683 Å, β = 109.43 °
Li ×4 at 0.6060 0.1028 0.9806; neighbours 4 O at 1.85–1.97 Å
Li ×4 at 0.7900 0.5025 0.7887; neighbours 4 O at 1.95–2.07 Å
Li ×4 at 0.9033 0.7445 0.6133; neighbours 4 O at 1.94–2.01 Å
Fe ×4 at 0.7692 0.9949 0.7793; neighbours 5 O at 2.02–2.13 Å
P ×4 at 0.9021 0.2489 0.5667; neighbours 4 O at 1.53–1.55 Å
C ×4 at 0.5247 0.7421 0.8102; neighbours 3 O at 1.25–1.30 Å
O ×4 at 0.5305 0.6931 0.4347; neighbours 1 C at 1.25 Å, 2 Li at 1.85–1.94 Å
O ×4 at 0.5994 0.1926 0.7883; neighbours 1 C at 1.29 Å, 1 Li at 1.92 Å, 1 Fe at 2.06 Å
O ×4 at 0.6433 0.7285 0.7745; neighbours 1 C at 1.30 Å, 1 Li at 1.95 Å, 1 Fe at 2.02 Å
O ×4 at 0.8247 0.0412 0.5932; neighbours 1 P at 1.53 Å, 1 Li at 1.95 Å, 1 Fe at 2.06 Å
O ×4 at 0.8161 0.4507 0.5880; neighbours 1 P at 1.54 Å, 3 Li at 1.96–2.07 Å
O ×4 at 0.9379 0.7518 0.8292; neighbours 1 P at 1.54 Å, 2 Li at 2.01–2.03 Å, 1 Fe at 2.13 Å
O ×4 at 0.9028 0.2495 0.9066; neighbours 1 P at 1.55 Å, 2 Li at 1.94–2.01 Å, 1 Fe at 2.13 Å
Volume 134.1 Å³ per formula unit, formation energy -667 kcal/mol

---

### CI2
Space group P2_1/c (No. 14), 24 atoms in the conventional cell
Cell: a = 15.039 Å, b = 4.256 Å, c = 12.568 Å, β = 108.34 °
C ×4 at 0.4549 0.0234 0.9955; neighbours 1 C at 1.34 Å, 2 I at 2.08 Å
C ×4 at 0.0454 0.0203 0.5286; neighbours 1 C at 1.34 Å, 2 I at 2.09 Å
I ×4 at 0.0915 0.2391 0.6856; neighbours 1 C at 2.09 Å
I ×4 at 0.1538 0.6394 0.9708; neighbours 1 C at 2.10 Å
I ×4 at 0.4104 0.2673 0.6199; neighbours 1 C at 2.08 Å
I ×4 at 0.6550 0.3902 0.6470; neighbours 1 C at 2.10 Å
Volume 95.4 Å³ per formula unit, formation energy 35 kcal/mol